Solid-state reactions, energies at 0 K (computed)

2 MoO2 + Rb2O -> Rb2Mo2O5   -18 ± 14 kJ/mol
9 BaO + Au2O3 -> Ba9Au2O12   -376 ± 40 kJ/mol

---

TaCl5 + TeCl4 → TaTeCl9   -2 ± 8 kcal/mol
CrO3 + EuO → EuCrO4   -73 ± 2 kcal/mol
Rb2S + 3 CdS → Rb2Cd3S4   -21 ± 5 kcal/mol